Relaxed crystal structures (calculated, from a machine-learned potential, ±0.05 eV/atom)

Tl3Pb
Space group P6_3/mmc (No. 194), 8 atoms in the conventional cell
Cell: a = 6.844 Å, c = 5.571 Å
Tl ×6 at 0.8332 0.1668 0.7500; neighbours 4 Pb at 3.41 Å, 8 Tl at 3.42 Å
Pb ×2 at 0.6667 0.3333 0.2500; neighbours 12 Tl at 3.41 Å
Volume 113.0 Å³ per formula unit, formation energy -0.001 eV/atom
Same arrangement of atoms: Na3Fe, OsCd3, Er3Tm, Yb3Sc

CrTa2NO5
Space group Amm2 (No. 38), 36 atoms in the conventional cell
Cell: a = 9.097 Å, b = 6.616 Å, c = 6.656 Å
Ta ×4 at 0.6732 0.5000 0.5026; neighbours 5 O at 1.94–2.06 Å, 1 N at 1.95 Å
Ta ×4 at 0.8313 0.5000 0.9841; neighbours 1 N at 1.91 Å, 5 O at 1.99–2.13 Å
Cr ×2 at 0.5000 0.5000 0.0036; neighbours 6 O at 1.98–2.05 Å
Cr ×2 at 0.0000 0.5000 0.4986; neighbours 2 N at 2.01 Å, 4 O at 2.03 Å
N ×4 at 0.8336 0.5000 0.6970; neighbours 2 Ta at 1.91–1.95 Å, 1 Cr at 2.01 Å
O ×2 at 0.5000 0.5000 0.3032; neighbours 1 Cr at 1.99 Å, 2 Ta at 2.06 Å
O ×2 at 0.5000 0.5000 0.6959; neighbours 2 Ta at 2.03 Å, 1 Cr at 2.05 Å
O ×4 at 0.1712 0.5000 0.3034; neighbours 2 Ta at 1.94–2.13 Å, 1 Cr at 2.03 Å
O ×4 at 0.0000 0.6939 0.0055; neighbours 2 Ta at 2.01 Å, 1 Cr at 2.03 Å
O ×8 at 0.6652 0.6953 0.0034; neighbours 1 Cr at 1.98 Å, 2 Ta at 1.99–2.02 Å
Volume 100.1 Å³ per formula unit, formation energy -2.490 eV/atom

Rb2VP2O8
Space group Pnma (No. 62), 52 atoms in the conventional cell
Cell: a = 12.163 Å, b = 7.181 Å, c = 9.555 Å
Rb ×4 at 0.3938 0.7500 0.5775; neighbours 10 O at 2.86–3.71 Å
Rb ×4 at 0.1057 0.7500 0.3637; neighbours 10 O at 2.82–3.72 Å
V ×4 at 0.2903 0.7500 0.0208; neighbours 5 O at 1.59–1.96 Å
P ×8 at 0.1506 0.5454 0.7729; neighbours 4 O at 1.48–1.62 Å
O ×4 at 0.4136 0.7500 0.9646; neighbours 1 V at 1.59 Å, 4 Rb at 2.85–3.72 Å
O ×8 at 0.2216 0.4344 0.6717; neighbours 1 P at 1.52 Å, 1 V at 1.96 Å, 2 Rb at 3.09–3.21 Å
O ×8 at 0.0351 0.4842 0.7909; neighbours 1 P at 1.48 Å, 3 Rb at 2.82–3.33 Å
O ×8 at 0.2124 0.5594 0.9125; neighbours 1 P at 1.53 Å, 1 V at 1.96 Å, 2 Rb at 3.02–3.17 Å
O ×4 at 0.1551 0.7500 0.7030; neighbours 2 P at 1.62 Å, 2 Rb at 3.14–3.30 Å
Volume 208.6 Å³ per formula unit, formation energy -2.595 eV/atom

CoMo6O34
Space group P2_1/c (No. 14), 82 atoms in the conventional cell
Cell: a = 11.922 Å, b = 10.296 Å, c = 10.973 Å, β = 107.60 °
Co ×2 at 0.0000 0.5000 0.5000; neighbours 6 O at 1.73–2.15 Å
Mo ×4 at 0.0633 0.2027 0.3016; neighbours 5 O at 1.68–2.50 Å
Mo ×4 at 0.2664 0.3946 0.4863; neighbours 5 O at 1.68–2.14 Å
Mo ×4 at 0.1992 0.6143 0.7675; neighbours 6 O at 1.67–2.54 Å
O ×4 at 0.0887 0.3932 0.4489; neighbours 1 Co at 1.73 Å, 2 Mo at 2.03–2.50 Å
O ×4 at 0.1319 0.6155 0.5605; neighbours 1 O at 1.47 Å, 1 Co at 1.92 Å, 1 Mo at 2.17 Å
O ×4 at 0.7833 0.4610 0.8666; neighbours 1 O at 1.21 Å
O ×4 at 0.2171 0.2624 0.3555; neighbours 2 Mo at 1.85–1.94 Å
O ×4 at 0.2383 0.5378 0.6156; neighbours 1 O at 1.47 Å, 2 Mo at 2.02–2.14 Å
O ×4 at 0.0562 0.6878 0.7863; neighbours 2 Mo at 1.84–1.93 Å
O ×4 at 0.0264 0.1295 0.4204; neighbours 1 Mo at 1.68 Å
O ×4 at 0.0630 0.0787 0.1902; neighbours 2 Mo at 1.77–2.54 Å, 1 Co at 2.15 Å
O ×4 at 0.3624 0.3217 0.6125; neighbours 1 Mo at 1.68 Å
O ×4 at 0.3410 0.4997 0.4228; neighbours 1 Mo at 1.68 Å
O ×4 at 0.2923 0.7401 0.8001; neighbours 1 Mo at 1.67 Å
O ×4 at 0.2527 0.5095 0.8896; neighbours 1 Mo at 1.69 Å
O ×4 at 0.4932 0.2603 0.9075; neighbours 1 O at 1.21 Å
O ×4 at 0.2254 0.4224 0.1414; neighbours 1 O at 1.21 Å
O ×4 at 0.4769 0.0611 0.6156; neighbours 1 O at 1.21 Å
O ×4 at 0.4957 0.0355 0.7274; neighbours 1 O at 1.21 Å
O ×4 at 0.5949 0.2661 0.9105; neighbours 1 O at 1.21 Å
Volume 641.9 Å³ per formula unit, formation energy -1.076 eV/atom

MgWTe3O12
Space group P1 (No. 1), 17 atoms in the conventional cell
Cell: a = 5.057 Å, b = 5.173 Å, c = 8.631 Å, α = 92.51 °, β = 91.28 °, γ = 91.81 °
Mg ×1 at 0.4615 0.0080 0.8048; neighbours 6 O at 1.99–2.53 Å
Te ×1 at 0.5003 0.0087 0.4100; neighbours 6 O at 1.84–2.01 Å
Te ×1 at 0.0111 0.4859 0.9030; neighbours 5 O at 1.90–2.42 Å
Te ×1 at 0.5108 0.5233 0.5914; neighbours 6 O at 1.85–1.98 Å
W ×1 at 0.9658 0.9925 0.1109; neighbours 6 O at 1.78–2.18 Å
O ×1 at 0.2732 0.8933 0.2512; neighbours 1 Te at 1.84 Å, 1 W at 2.04 Å
O ×1 at 0.2971 0.8347 0.5755; neighbours 2 Te at 1.98–2.01 Å, 1 Mg at 2.27 Å
O ×1 at 0.1963 0.8108 0.9289; neighbours 1 Te at 1.90 Å, 1 Mg at 2.01 Å, 1 W at 2.18 Å
O ×1 at 0.6955 0.6990 0.4287; neighbours 2 Te at 1.92–1.95 Å
O ×1 at 0.8503 0.6522 0.0959; neighbours 1 W at 1.84 Å, 1 Te at 2.04 Å
O ×1 at 0.7076 0.7144 0.7426; neighbours 2 Te at 1.85–2.42 Å, 1 Mg at 2.05 Å
O ×1 at 0.3104 0.3613 0.7480; neighbours 2 Te at 1.91–2.14 Å, 1 Mg at 2.08 Å
O ×1 at 0.1976 0.2716 0.0503; neighbours 1 W at 1.93 Å, 1 Te at 1.97 Å
O ×1 at 0.3093 0.3248 0.4298; neighbours 2 Te at 1.93–1.95 Å
O ×1 at 0.7278 0.0956 0.9743; neighbours 1 W at 1.78 Å, 1 Mg at 1.99 Å
O ×1 at 0.7053 0.2041 0.5829; neighbours 2 Te at 1.95–2.01 Å, 1 Mg at 2.53 Å
O ×1 at 0.7803 0.1199 0.2813; neighbours 1 W at 1.87 Å, 1 Te at 1.91 Å
Volume 225.4 Å³ per formula unit, formation energy -1.500 eV/atom

MgCl2O
Space group P2_1/c (No. 14), 16 atoms in the conventional cell
Cell: a = 8.315 Å, b = 6.142 Å, c = 7.590 Å, β = 116.27 °
Mg ×4 at 0.1469 0.1984 0.3168; neighbours 2 O at 1.96 Å, 4 Cl at 2.34–2.94 Å
Cl ×4 at 0.2418 0.7388 0.3107; neighbours 1 O at 1.70 Å, 2 Mg at 2.94 Å
Cl ×4 at 0.3262 0.2498 0.6534; neighbours 2 Mg at 2.34 Å
O ×4 at 0.9393 0.3945 0.2261; neighbours 1 Cl at 1.70 Å, 2 Mg at 1.96 Å
Volume 86.9 Å³ per formula unit, formation energy -1.543 eV/atom